Crystal structures (calculated, machine-learned potential, ±0.05 eV per atom)

EuAu2Hg
Space group Fm-3m (No. 225), 16 atoms in the conventional cell
Cell: a = 7.074 Å
Eu ×4 at 0.0000 0.0000 0.0000; neighbours 8 Au at 3.06 Å, 6 Hg at 3.54 Å
Hg ×4 at 0.5000 0.5000 0.5000; neighbours 8 Au at 3.06 Å, 6 Eu at 3.54 Å
Au ×8 at 0.2500 0.2500 0.2500; neighbours 4 Hg at 3.06 Å, 4 Eu at 3.06 Å
Volume 88.5 Å³ per formula unit, formation energy -1.85 eV per formula unit

EuAu3In3
Space group Pmmn (No. 59), 14 atoms in the conventional cell, origin choice 2
Cell: a = 4.521 Å, b = 7.577 Å, c = 9.041 Å
Eu ×2 at 0.7500 0.2500 0.2681; neighbours 8 Au at 3.33–3.66 Å, 10 In at 3.49–4.00 Å, 2 Eu at 4.52 Å
In ×2 at 0.2500 0.2500 0.6333; neighbours 7 Au at 2.86 Å, 4 In at 3.54 Å, 4 Eu at 3.89–4.00 Å
In ×4 at 0.7500 0.0510 0.8838; neighbours 4 Au at 2.68–2.78 Å, 5 In at 3.02–3.54 Å, 3 Eu at 3.49–3.79 Å
Au ×4 at 0.7500 0.4776 0.5880; neighbours 4 In at 2.68–2.87 Å, 2 Au at 2.78 Å, 3 Eu at 3.33–3.37 Å
Au ×2 at 0.2500 0.2500 0.9502; neighbours 7 In at 2.73–2.86 Å, 2 Eu at 3.66 Å
Volume 154.8 Å³ per formula unit, formation energy -3.59 eV per formula unit

EuAu2In4
Space group Pnma (No. 62), 28 atoms in the conventional cell
Cell: a = 18.387 Å, b = 4.620 Å, c = 7.364 Å
Eu ×4 at 0.3582 0.2500 0.9727; neighbours 11 In at 3.27–4.21 Å, 7 Au at 3.39–3.99 Å, 2 Eu at 4.62 Å
In ×4 at 0.0678 0.7500 0.0132; neighbours 4 Au at 2.78–2.96 Å, 5 In at 3.15–3.41 Å, 2 Eu at 3.65–4.21 Å
In ×4 at 0.4646 0.7500 0.1462; neighbours 3 Au at 2.78–2.89 Å, 4 In at 2.95–3.42 Å, 3 Eu at 3.29–3.37 Å
In ×4 at 0.3113 0.7500 0.2643; neighbours 3 Au at 2.79 Å, 4 In at 2.95–3.34 Å, 3 Eu at 3.27–3.47 Å
In ×4 at 0.3141 0.7500 0.6708; neighbours 4 Au at 2.77–2.83 Å, 5 In at 2.99–3.38 Å, 3 Eu at 3.31–3.49 Å
Au ×4 at 0.2178 0.7500 0.9646; neighbours 7 In at 2.78–2.83 Å, 4 Eu at 3.46–3.99 Å
Au ×4 at 0.4610 0.7500 0.7539; neighbours 7 In at 2.77–2.96 Å, 3 Eu at 3.39–3.89 Å
Volume 156.4 Å³ per formula unit, formation energy -3.54 eV per formula unit

EuAuIn4
Space group Cmcm (No. 63), 24 atoms in the conventional cell
Cell: a = 4.563 Å, b = 16.899 Å, c = 7.456 Å
Eu ×4 at 0.5000 0.8748 0.7500; neighbours 13 In at 3.18–3.87 Å, 4 Au at 3.41–4.09 Å, 2 Eu at 4.56 Å
In ×8 at 0.5000 0.6794 0.9516; neighbours 3 Au at 2.75–2.84 Å, 6 In at 3.01–3.38 Å, 3 Eu at 3.32–3.63 Å
In ×4 at 0.0000 0.5632 0.7500; neighbours 1 Au at 2.73 Å, 8 In at 3.13–3.36 Å, 3 Eu at 3.18–3.87 Å
In ×4 at 0.0000 0.0000 0.0000; neighbours 6 In at 3.05–3.13 Å, 4 Eu at 3.63 Å
Au ×4 at 0.0000 0.7245 0.7500; neighbours 7 In at 2.73–2.84 Å, 4 Eu at 3.41–4.09 Å
Volume 143.7 Å³ per formula unit, formation energy -2.84 eV per formula unit